## Crystal structures (computed, from a machine-learned potential, ±0.07 eV/atom)

### UH4C2N4SeO7
Space group P2_1/m (No. 11), 38 atoms in the conventional cell
Cell: a = 5.547 Å, b = 13.380 Å, c = 6.426 Å, β = 104.87 °
U ×2 at 0.7972 0.2500 0.7258; neighbours 7 O at 1.78–2.42 Å
H ×4 at 0.2288 0.9647 0.6691; neighbours 1 N at 1.03 Å
H ×4 at 0.2731 0.0960 0.6699; neighbours 1 N at 1.02 Å
C ×4 at 0.5866 0.0107 0.7663; neighbours 1 O at 1.25 Å, 2 N at 1.32–1.41 Å
Se ×2 at 0.9814 0.2500 0.2902; neighbours 3 O at 1.70–1.72 Å
N ×4 at 0.6636 0.9105 0.8017; neighbours 1 C at 1.41 Å
N ×4 at 0.3436 0.0261 0.7035; neighbours 2 H at 1.02 Å, 1 C at 1.32 Å
O ×2 at 0.7403 0.2500 0.0659; neighbours 1 Se at 1.70 Å, 1 U at 2.29 Å
O ×2 at 0.1211 0.2500 0.8555; neighbours 1 U at 1.78 Å
O ×4 at 0.8995 0.1556 0.4397; neighbours 1 Se at 1.72 Å, 1 U at 2.42 Å
O ×4 at 0.7571 0.0740 0.7971; neighbours 1 C at 1.25 Å, 1 U at 2.42 Å
O ×2 at 0.4697 0.2500 0.5989; neighbours 1 U at 1.79 Å
Volume 230.5 Å³ per formula unit, formation energy -0.739 eV/atom

### LiZn2Al4O8
Space group Imm2 (No. 44), 30 atoms in the conventional cell
Cell: a = 5.701 Å, b = 5.745 Å, c = 8.726 Å
Li ×2 at 0.5000 0.0000 0.3759; neighbours 4 O at 1.87–1.95 Å
Al ×2 at 0.5000 0.5000 0.3413; neighbours 4 O at 1.83–1.88 Å
Al ×4 at 0.0000 0.2436 0.4829; neighbours 6 O at 1.90–2.06 Å
Al ×2 at 0.0000 0.5000 0.1451; neighbours 4 O at 1.79–1.91 Å
Zn ×4 at 0.2223 0.0000 0.1906; neighbours 5 O at 1.97–2.12 Å
O ×4 at 0.5000 0.2406 0.2190; neighbours 2 Al at 1.83–2.06 Å, 1 Li at 1.95 Å, 2 Zn at 2.12 Å
O ×4 at 0.7690 0.5000 0.4668; neighbours 3 Al at 1.88–1.98 Å, 1 Zn at 1.97 Å
O ×4 at 0.2605 0.5000 0.0069; neighbours 1 Li at 1.87 Å, 3 Al at 1.91–1.97 Å
O ×4 at 0.0000 0.2482 0.2651; neighbours 2 Al at 1.79–1.90 Å, 2 Zn at 2.02 Å
Volume 142.9 Å³ per formula unit, formation energy -2.535 eV/atom